Crystal structure (calculated, from a machine-learned potential, ±0.03 eV/atom)

### CdHgSBr
Space group P1 (No. 1), 16 atoms in the conventional cell
Cell: a = 6.858 Å, b = 7.511 Å, c = 9.936 Å, α = 71.24 °, β = 84.25 °, γ = 82.10 °
Cd ×1 at 0.1381 0.2846 0.6853; neighbours 1 S at 2.51 Å, 3 Br at 2.58–2.65 Å
Cd ×1 at 0.6559 0.4857 0.4413; neighbours 2 S at 2.48–2.57 Å, 2 Br at 2.65 Å
Cd ×1 at 0.9996 0.7919 0.9149; neighbours 1 Cd at 2.63 Å, 2 Br at 2.65–2.91 Å, 1 S at 2.70 Å
Cd ×1 at 0.1203 0.4821 0.1164; neighbours 1 S at 2.54 Å, 1 Br at 2.63 Å, 1 Cd at 2.63 Å
Hg ×1 at 0.5674 0.9123 0.6172; neighbours 2 S at 2.44–2.91 Å, 1 Hg at 2.59 Å, 1 Br at 3.27 Å
Hg ×1 at 0.4985 0.0204 0.3498; neighbours 2 S at 2.48–2.65 Å, 1 Hg at 2.59 Å
Hg ×1 at 0.5313 0.3081 0.9005; neighbours 3 S at 2.36–3.04 Å, 1 Br at 3.18 Å
Hg ×1 at 0.5190 0.7238 0.0647; neighbours 3 S at 2.33–3.05 Å
S ×1 at 0.5065 0.2724 0.6754; neighbours 2 Hg at 2.36–2.91 Å, 2 Cd at 2.51–2.57 Å
S ×1 at 0.4067 0.7204 0.2948; neighbours 2 Hg at 2.33–2.65 Å, 1 Cd at 2.48 Å
S ×1 at 0.6652 0.6948 0.8481; neighbours 3 Hg at 2.34–3.04 Å, 1 Cd at 2.70 Å
S ×1 at 0.4655 0.3063 0.1384; neighbours 3 Hg at 2.36–3.05 Å, 1 Cd at 2.54 Å
Br ×1 at 0.9518 0.5975 0.5372; neighbours 2 Cd at 2.58–2.66 Å
Br ×1 at 0.9052 0.2675 0.3233; neighbours 2 Cd at 2.63–2.65 Å
Br ×1 at 0.0845 0.9681 0.6424; neighbours 2 Cd at 2.63–2.65 Å, 1 Hg at 3.27 Å
Br ×1 at 0.9843 0.1640 0.9503; neighbours 2 Cd at 2.65–2.91 Å, 1 Hg at 3.18 Å
Volume 119.8 Å³ per formula unit, formation energy -0.459 eV/atom